## Relaxed crystal structures (calculated, machine-learned potential, ±0.05 eV per atom)

### TmNbRu2
Space group Fm-3m (No. 225), 16 atoms in the conventional cell
Cell: a = 6.452 Å
Tm ×4 at 0.5000 0.5000 0.5000; neighbours 8 Ru at 2.79 Å, 6 Nb at 3.23 Å, 12 Tm at 4.56 Å
Nb ×4 at 0.0000 0.0000 0.0000; neighbours 8 Ru at 2.79 Å, 6 Tm at 3.23 Å
Ru ×8 at 0.7500 0.7500 0.7500; neighbours 4 Nb at 2.79 Å, 4 Tm at 2.79 Å, 6 Ru at 3.23 Å
Volume 67.1 Å³ per formula unit, formation energy -1.49 eV per formula unit
Same arrangement of atoms: YRh2Pb, MgPaRu2, PmDyRu2, PmAg2Ga

### K2ZnH12S2O14
Space group P1 (No. 1), 62 atoms in the conventional cell
Cell: a = 7.785 Å, b = 9.876 Å, c = 10.422 Å, α = 87.75 °, β = 71.29 °, γ = 87.37 °
K: neighbours 6 to 10 O at 2.67–3.54 Å
Zn: neighbours 5 O at 1.98–2.22 Å
H: neighbours 1 O at 0.96–1.02 Å
S: neighbours 2 O at 1.62–1.66 Å
O: neighbours 0 to 2 H at 0.96–1.02 Å, 0 to 2 K at 2.67–3.54 Å, 0 to 2 O at 1.45 Å, 0 to 1 Zn at 1.98–2.22 Å, 0 to 1 S at 1.62–1.66 Å
Volume 378.9 Å³ per formula unit, formation energy -29.14 eV per formula unit

### V4O9
Space group Pnma (No. 62), 52 atoms in the conventional cell
Cell: a = 17.951 Å, b = 3.619 Å, c = 9.317 Å
V ×4 at 0.4226 0.2500 0.0389; neighbours 6 O at 1.58–2.40 Å
V ×4 at 0.4948 0.7500 0.2716; neighbours 6 O at 1.60–2.21 Å
V ×4 at 0.3181 0.7500 0.4559; neighbours 5 O at 1.63–1.94 Å
V ×4 at 0.1676 0.7500 0.2058; neighbours 6 O at 1.64–2.51 Å
O ×4 at 0.9517 0.7500 0.4505; neighbours 4 V at 1.89–2.40 Å
O ×4 at 0.3465 0.7500 0.6571; neighbours 3 V at 1.88–1.94 Å
O ×4 at 0.5880 0.7500 0.1596; neighbours 3 V at 1.86–1.97 Å
O ×4 at 0.2606 0.2500 0.8143; neighbours 2 V at 1.64–1.93 Å
O ×4 at 0.1621 0.7500 0.5869; neighbours 1 V at 1.58 Å
O ×4 at 0.3924 0.7500 0.3548; neighbours 2 V at 1.63–1.99 Å
O ×4 at 0.0223 0.7500 0.7273; neighbours 3 V at 1.88–2.01 Å
O ×4 at 0.9572 0.2500 0.9160; neighbours 2 V at 1.60–2.51 Å
O ×4 at 0.2974 0.2500 0.5111; neighbours 3 V at 1.92 Å
Volume 151.3 Å³ per formula unit, formation energy -31.27 eV per formula unit

### KH2NSO3
Space group Pbcm (No. 57), 32 atoms in the conventional cell
Cell: a = 5.863 Å, b = 8.213 Å, c = 8.141 Å
K ×4 at 0.6536 0.7500 0.0000; neighbours 6 O at 2.70–2.89 Å, 2 N at 3.01 Å
H ×8 at 0.2377 0.6170 0.1482; neighbours 1 N at 1.02 Å
S ×4 at 0.1728 0.8621 0.2500; neighbours 3 O at 1.45 Å, 1 N at 1.65 Å
N ×4 at 0.2888 0.6793 0.2500; neighbours 2 H at 1.02 Å, 1 S at 1.65 Å, 2 K at 3.01 Å
O ×4 at 0.9251 0.8470 0.2500; neighbours 1 S at 1.46 Å, 2 K at 2.70 Å
O ×8 at 0.2588 0.9367 0.3997; neighbours 1 S at 1.45 Å, 2 K at 2.75–2.89 Å
Volume 98.0 Å³ per formula unit, formation energy -10.31 eV per formula unit

### MgSi2
Space group P-1 (No. 2), 12 atoms in the conventional cell
Cell: a = 3.716 Å, b = 5.363 Å, c = 11.841 Å, α = 83.26 °, β = 82.02 °, γ = 70.17 °
Mg ×2 at 0.6598 0.9233 0.8242; neighbours 7 Si at 2.86–3.01 Å, 2 Mg at 3.11–3.17 Å
Mg ×2 at 0.8168 0.9610 0.3898; neighbours 6 Si at 2.76–2.94 Å, 4 Mg at 3.11–3.24 Å
Si ×2 at 0.6180 0.5167 0.1178; neighbours 4 Si at 2.35–2.47 Å, 3 Mg at 2.86–3.01 Å
Si ×2 at 0.4523 0.4217 0.6857; neighbours 3 Si at 2.35–2.38 Å, 3 Mg at 2.84–2.89 Å
Si ×2 at 0.9636 0.2266 0.9627; neighbours 4 Si at 2.39–2.47 Å, 3 Mg at 2.94–3.00 Å
Si ×2 at 0.1023 0.3772 0.4134; neighbours 3 Si at 2.38–2.46 Å, 4 Mg at 2.76–2.94 Å
Volume 54.8 Å³ per formula unit, formation energy 0.40 eV per formula unit

### AgCrTiS4
Space group P1 (No. 1), 28 atoms in the conventional cell
Cell: a = 6.081 Å, b = 6.965 Å, c = 11.980 Å, α = 90.24 °, β = 90.65 °, γ = 91.30 °
Ti ×1 at 0.4764 0.9910 0.0122; neighbours 6 S at 2.34–2.71 Å
Ti ×1 at 0.0176 0.5140 0.5096; neighbours 6 S at 2.32–2.61 Å
Ti ×1 at 0.5409 0.2160 0.7434; neighbours 6 S at 2.31–2.86 Å
Ti ×1 at 0.4814 0.7416 0.2587; neighbours 6 S at 2.37–2.62 Å
Cr ×1 at 0.9978 0.0042 0.4991; neighbours 6 S at 2.32–2.47 Å
Cr ×1 at 0.5065 0.4988 0.9988; neighbours 6 S at 2.32–2.50 Å
Cr ×1 at 0.0077 0.7430 0.7570; neighbours 6 S at 2.36–2.53 Å
Cr ×1 at 0.9707 0.2610 0.2429; neighbours 6 S at 2.36–2.66 Å
Ag ×1 at 0.9312 0.2571 0.8971; neighbours 4 S at 2.37–2.52 Å
Ag ×1 at 0.0873 0.7607 0.0948; neighbours 4 S at 2.37–2.49 Å
Ag ×1 at 0.4185 0.7422 0.5914; neighbours 4 S at 2.36–2.49 Å
Ag ×1 at 0.5640 0.2521 0.4013; neighbours 4 S at 2.36–2.53 Å
S ×1 at 0.7271 0.9690 0.8275; neighbours 2 Ti at 2.31–2.71 Å, 1 Ag at 2.47 Å, 1 Cr at 2.50 Å
S ×1 at 0.2898 0.0293 0.1811; neighbours 2 Ti at 2.35–2.52 Å, 1 Ag at 2.44 Å, 1 Cr at 2.66 Å
S ×1 at 0.2140 0.0139 0.6740; neighbours 2 Cr at 2.46 Å, 1 Ag at 2.49 Å, 1 Ti at 2.54 Å
S ×1 at 0.7855 0.9890 0.3269; neighbours 2 Cr at 2.41 Å, 1 Ag at 2.47 Å, 1 Ti at 2.62 Å
S ×1 at 0.7820 0.5257 0.3269; neighbours 1 Cr at 2.42 Å, 1 Ag at 2.47 Å, 2 Ti at 2.52–2.61 Å
S ×1 at 0.2091 0.4774 0.6762; neighbours 2 Ti at 2.32–2.86 Å, 1 Cr at 2.44 Å, 1 Ag at 2.45 Å
S ×1 at 0.2853 0.4825 0.1729; neighbours 1 Ti at 2.37 Å, 1 Ag at 2.49 Å, 2 Cr at 2.50–2.58 Å
S ×1 at 0.7073 0.5148 0.8220; neighbours 1 Ag at 2.45 Å, 2 Cr at 2.46–2.53 Å, 1 Ti at 2.47 Å
S ×1 at 0.2679 0.7430 0.9116; neighbours 2 Cr at 2.42–2.49 Å, 1 Ti at 2.43 Å, 1 Ag at 2.47 Å
S ×1 at 0.7367 0.2525 0.0820; neighbours 2 Cr at 2.38–2.45 Å, 1 Ti at 2.52 Å, 1 Ag at 2.52 Å
S ×1 at 0.7665 0.2473 0.5871; neighbours 2 Ti at 2.34–2.56 Å, 1 Cr at 2.47 Å, 1 Ag at 2.53 Å
S ×1 at 0.2295 0.7635 0.4079; neighbours 2 Ti at 2.37–2.47 Å, 1 Cr at 2.47 Å, 1 Ag at 2.48 Å
S ×1 at 0.3191 0.2448 0.9111; neighbours 1 Cr at 2.32 Å, 2 Ti at 2.36–2.44 Å, 1 Ag at 2.37 Å
S ×1 at 0.6975 0.7528 0.0876; neighbours 2 Ti at 2.34–2.45 Å, 1 Cr at 2.34 Å, 1 Ag at 2.37 Å
S ×1 at 0.8061 0.7537 0.5875; neighbours 1 Ti at 2.33 Å, 2 Cr at 2.34–2.36 Å, 1 Ag at 2.36 Å
S ×1 at 0.1765 0.2592 0.4113; neighbours 2 Cr at 2.32–2.36 Å, 1 Ti at 2.36 Å, 1 Ag at 2.36 Å
Volume 126.8 Å³ per formula unit, formation energy -6.01 eV per formula unit